# Crystal structure (computed, machine-learned potential, ±0.05 eV per atom)

BaIn2P2
Space group P2_1/m (No. 11), 20 atoms in the conventional cell
Cell: a = 9.945 Å, b = 4.165 Å, c = 12.941 Å, β = 95.10 °
Ba ×2 at 0.0529 0.7500 0.3444; neighbours 6 P at 3.20–3.28 Å, 8 In at 3.89–4.09 Å, 6 Ba at 4.17–5.01 Å
Ba ×2 at 0.6577 0.7500 0.9099; neighbours 6 P at 3.13–3.42 Å, 6 In at 3.89–4.16 Å, 6 Ba at 4.17–5.01 Å
In ×2 at 0.9496 0.2500 0.0962; neighbours 3 P at 2.62 Å, 3 In at 2.79–3.46 Å, 5 Ba at 3.89–4.16 Å
In ×2 at 0.4552 0.7500 0.3364; neighbours 3 P at 2.61–2.67 Å, 1 In at 2.73 Å, 3 Ba at 3.89–4.01 Å
In ×2 at 0.3129 0.2500 0.5332; neighbours 3 P at 2.58–2.63 Å, 1 In at 2.73 Å, 3 Ba at 3.98–4.09 Å
In ×2 at 0.7302 0.2500 0.2169; neighbours 3 P at 2.61–2.63 Å, 1 In at 2.79 Å, 3 Ba at 4.05 Å
P ×2 at 0.2966 0.2500 0.3329; neighbours 3 In at 2.58–2.61 Å, 3 Ba at 3.21 Å
P ×2 at 0.1103 0.7500 0.1050; neighbours 3 In at 2.62 Å, 3 Ba at 3.13–3.20 Å
P ×2 at 0.5796 0.7500 0.1621; neighbours 3 In at 2.63–2.67 Å, 3 Ba at 3.22–3.42 Å
P ×2 at 0.8258 0.2500 0.4112; neighbours 3 In at 2.61–2.63 Å, 3 Ba at 3.25–3.28 Å
Volume 133.5 Å³ per formula unit, formation energy -3.60 eV per formula unit